# Relaxed crystal structure (computed, ±0.03 eV per atom)

### Mn2AlS4
Space group Imma (No. 74), 28 atoms in the conventional cell
Cell: a = 7.002 Å, b = 7.031 Å, c = 10.054 Å
Mn ×4 at 0.7500 0.7500 0.7500; neighbours 6 S at 2.38–2.62 Å
Mn ×4 at 0.5000 0.0000 0.5000; neighbours 6 S at 2.56–2.59 Å
Al ×4 at 0.5000 0.5000 0.0000; neighbours 6 S at 2.41–2.44 Å
S ×8 at 0.5000 0.5204 0.7573; neighbours 3 Mn at 2.38–2.59 Å, 1 Al at 2.44 Å
S ×8 at 0.2654 0.2500 0.9893; neighbours 2 Al at 2.41 Å, 3 Mn at 2.56–2.62 Å
Volume 123.7 Å³ per formula unit, formation energy -7.10 eV per formula unit